Crystal structure (calculated, from a machine-learned potential, ±0.7 kcal/mol per atom)

V5O14
Space group P-1 (No. 2), 76 atoms in the conventional cell
Cell: a = 8.429 Å, b = 8.687 Å, c = 15.785 Å, α = 95.45 °, β = 92.95 °, γ = 118.71 °
V ×2 at 0.3141 0.3375 0.4380
V ×2 at 0.5337 0.8879 0.0808
V ×2 at 0.6785 0.5894 0.3681
V ×2 at 0.3151 0.6972 0.5289
V ×2 at 0.1532 0.8316 0.0105
V ×2 at 0.3315 0.6105 0.3294
V ×2 at 0.6761 0.3023 0.1156
V ×2 at 0.3027 0.2482 0.0522
V ×2 at 0.3339 0.0419 0.1946
V ×2 at 0.6880 0.9151 0.4373
O ×2 at 0.2305 0.3689 0.3441
O ×2 at 0.8392 0.4985 0.3297
O ×2 at 0.5280 0.6181 0.4461
O ×2 at 0.7302 0.1163 0.1082
O ×2 at 0.5292 0.3419 0.3924
O ×2 at 0.2147 0.4377 0.5121
O ×2 at 0.4738 0.6028 0.9197
O ×2 at 0.2996 0.7318 0.0117
O ×2 at 0.5085 0.8794 0.5169
O ×2 at 0.2013 0.1269 0.4525
O ×2 at 0.2265 0.6556 0.4185
O ×2 at 0.5340 0.5683 0.2857
O ×2 at 0.5250 0.8531 0.3528
O ×2 at 0.8621 0.4722 0.1497
O ×2 at 0.8201 0.8213 0.3859
O ×2 at 0.1556 0.6244 0.6324
O ×2 at 0.2128 0.6028 0.2475
O ×2 at 0.2336 0.1826 0.1461
O ×2 at 0.2079 0.3814 0.0139
O ×2 at 0.3786 0.2416 0.9164
O ×2 at 0.6100 0.9356 0.9617
O ×2 at 0.2675 0.0110 0.2856
O ×2 at 0.9137 0.9810 0.0151
O ×2 at 0.5523 0.2323 0.2091
O ×2 at 0.4332 0.8921 0.1727
O ×2 at 0.1183 0.8455 0.1116
O ×2 at 0.0494 0.3370 0.0546
O ×2 at 0.7892 0.1356 0.4486
Volume 250.7 Å³ per formula unit, formation energy -853 kcal/mol